## Crystal structures (calculated, from a machine-learned potential, ±3 kJ/mol per atom)

### Li3FeCPO7
Space group P2_1 (No. 4), 26 atoms in the conventional cell
Cell: a = 4.914 Å, b = 6.327 Å, c = 8.519 Å, β = 97.78 °
Li ×2 at 0.6617 0.8945 0.0702; neighbours 4 O at 1.92–2.09 Å
Li ×2 at 0.2365 0.5016 0.3001; neighbours 4 O at 1.94–2.04 Å
Li ×2 at 0.2229 0.9931 0.2723; neighbours 5 O at 1.97–2.25 Å
Fe ×2 at 0.7174 0.2450 0.3379; neighbours 6 O at 1.99–2.44 Å
P ×2 at 0.7548 0.7391 0.3988; neighbours 4 O at 1.52–1.55 Å
C ×2 at 0.1408 0.7848 0.9533; neighbours 3 O at 1.26–1.30 Å
O ×2 at 0.6110 0.2212 0.0503; neighbours 1 C at 1.29 Å, 2 Li at 1.92–2.09 Å, 1 Fe at 2.44 Å
O ×2 at 0.0221 0.2825 0.1803; neighbours 1 C at 1.30 Å, 2 Li at 1.94–2.17 Å, 1 Fe at 2.16 Å
O ×2 at 0.0554 0.8455 0.0793; neighbours 1 C at 1.26 Å, 2 Li at 1.95–1.97 Å
O ×2 at 0.6499 0.9352 0.3006; neighbours 1 P at 1.55 Å, 2 Li at 1.99–2.11 Å, 1 Fe at 2.01 Å
O ×2 at 0.6332 0.5495 0.3025; neighbours 1 P at 1.53 Å, 1 Li at 1.97 Å, 1 Fe at 1.99 Å
O ×2 at 0.3395 0.2428 0.4385; neighbours 1 P at 1.52 Å, 2 Li at 2.04–2.15 Å, 1 Fe at 2.15 Å
O ×2 at 0.0730 0.7350 0.4202; neighbours 1 P at 1.55 Å, 2 Li at 2.02–2.25 Å, 1 Fe at 2.18 Å
Volume 131.2 Å³ per formula unit, formation energy -2793 kJ/mol

---

### LiFeCPO7
Space group P1 (No. 1), 22 atoms in the conventional cell
Cell: a = 4.905 Å, b = 6.320 Å, c = 8.368 Å, α = 95.74 °, β = 94.91 °, γ = 93.97 °
Li ×1 at 0.7303 0.1119 0.7185; neighbours 4 O at 1.88–2.24 Å
Li ×1 at 0.2360 0.5661 0.2622; neighbours 4 O at 1.87–2.09 Å
Fe ×1 at 0.3080 0.7477 0.6610; neighbours 6 O at 1.92–2.04 Å
Fe ×1 at 0.6867 0.2205 0.3373; neighbours 6 O at 1.86–2.09 Å
P ×1 at 0.2267 0.2379 0.5733; neighbours 4 O at 1.51–1.56 Å
P ×1 at 0.7681 0.7479 0.4243; neighbours 4 O at 1.51–1.55 Å
C ×1 at 0.2242 0.7357 0.9431; neighbours 3 O at 1.21–1.31 Å
C ×1 at 0.7927 0.2498 0.0642; neighbours 3 O at 1.21–1.31 Å
O ×1 at 0.3680 0.4473 0.6517; neighbours 1 P at 1.51 Å, 1 Fe at 1.94 Å
O ×1 at 0.4619 0.7791 0.8896; neighbours 1 C at 1.31 Å, 1 Fe at 1.98 Å
O ×1 at 0.9661 0.2960 0.1934; neighbours 1 C at 1.31 Å, 1 Fe at 1.97 Å, 1 Li at 2.09 Å
O ×1 at 0.0389 0.7171 0.8192; neighbours 1 C at 1.31 Å, 1 Fe at 1.96 Å
O ×1 at 0.6076 0.5420 0.3489; neighbours 1 P at 1.52 Å, 1 Li at 1.93 Å, 1 Fe at 2.09 Å
O ×1 at 0.6551 0.8269 0.5852; neighbours 1 P at 1.55 Å, 1 Fe at 1.92 Å, 1 Li at 2.01 Å
O ×1 at 0.7499 0.9177 0.3092; neighbours 1 P at 1.51 Å, 1 Fe at 1.95 Å
O ×1 at 0.5505 0.2013 0.1123; neighbours 1 C at 1.31 Å, 1 Fe at 1.93 Å
O ×1 at 0.2710 0.0682 0.6877; neighbours 1 P at 1.52 Å, 1 Fe at 2.04 Å, 1 Li at 2.24 Å
O ×1 at 0.9127 0.2553 0.5371; neighbours 1 P at 1.56 Å, 1 Fe at 1.91 Å, 1 Li at 2.08 Å
O ×1 at 0.1802 0.7140 0.0810; neighbours 1 C at 1.21 Å, 1 Li at 1.87 Å
O ×1 at 0.8474 0.2487 0.9260; neighbours 1 C at 1.21 Å, 1 Li at 1.88 Å
O ×1 at 0.0729 0.7028 0.4623; neighbours 1 P at 1.55 Å, 1 Fe at 1.93 Å, 1 Li at 2.05 Å
O ×1 at 0.3450 0.1723 0.4125; neighbours 1 P at 1.54 Å, 1 Fe at 1.86 Å
Volume 128.2 Å³ per formula unit, formation energy -1973 kJ/mol

---

### Li5Fe2C2P2O14
Space group P2_1 (No. 4), 50 atoms in the conventional cell
Cell: a = 9.188 Å, b = 6.348 Å, c = 9.955 Å, β = 116.14 °
Li ×2 at 0.1035 0.2344 0.4498; neighbours 4 O at 1.86–2.30 Å
Li ×2 at 0.0934 0.2389 0.9421; neighbours 4 O at 1.92–2.12 Å
Li ×2 at 0.2737 0.4615 0.2802; neighbours 5 O at 2.00–2.36 Å
Li ×2 at 0.2672 0.4791 0.7693; neighbours 5 O at 1.96–2.35 Å
Li ×2 at 0.2672 0.0044 0.7584; neighbours 5 O at 2.03–2.45 Å
Fe ×2 at 0.3282 0.7585 0.0686; neighbours 6 O at 1.92–2.12 Å
Fe ×2 at 0.3319 0.7532 0.5528; neighbours 6 O at 2.03–2.26 Å
P ×2 at 0.4124 0.2598 0.0671; neighbours 4 O at 1.50–1.56 Å
P ×2 at 0.4145 0.2558 0.5812; neighbours 4 O at 1.52–1.54 Å
C ×2 at 0.0355 0.7315 0.3568; neighbours 3 O at 1.28 Å
C ×2 at 0.0469 0.7590 0.8550; neighbours 3 O at 1.25–1.31 Å
O ×2 at 0.0745 0.7652 0.9942; neighbours 1 C at 1.30 Å, 1 Li at 1.92 Å, 1 Fe at 2.11 Å
O ×2 at 0.0641 0.7578 0.4941; neighbours 1 C at 1.28 Å, 1 Li at 1.86 Å, 1 Fe at 2.26 Å
O ×2 at 0.0911 0.2681 0.2520; neighbours 1 C at 1.25 Å, 2 Li at 1.93–2.00 Å
O ×2 at 0.1563 0.7035 0.3273; neighbours 1 C at 1.28 Å, 1 Li at 2.05 Å, 1 Fe at 2.13 Å
O ×2 at 0.1102 0.2357 0.7495; neighbours 1 C at 1.29 Å, 3 Li at 1.99–2.06 Å
O ×2 at 0.1780 0.7454 0.8348; neighbours 1 C at 1.31 Å, 2 Li at 2.10–2.12 Å, 1 Fe at 2.12 Å
O ×2 at 0.3091 0.0641 0.0539; neighbours 1 P at 1.53 Å, 1 Fe at 1.95 Å, 1 Li at 2.11 Å
O ×2 at 0.2949 0.4419 0.0525; neighbours 1 P at 1.54 Å, 1 Fe at 2.03 Å, 2 Li at 2.12–2.36 Å
O ×2 at 0.2999 0.0693 0.5634; neighbours 1 P at 1.54 Å, 2 Li at 1.96–2.13 Å, 1 Fe at 2.04 Å
O ×2 at 0.3189 0.4438 0.5991; neighbours 1 P at 1.54 Å, 2 Li at 1.96–2.30 Å, 1 Fe at 2.03 Å
O ×2 at 0.4226 0.7200 0.2815; neighbours 1 P at 1.54 Å, 1 Fe at 1.92 Å, 1 Li at 2.13 Å
O ×2 at 0.4439 0.2902 0.4437; neighbours 1 P at 1.52 Å, 1 Li at 2.01 Å, 1 Fe at 2.06 Å
O ×2 at 0.4319 0.7727 0.7913; neighbours 1 P at 1.50 Å, 2 Li at 2.03–2.35 Å, 1 Fe at 2.14 Å
O ×2 at 0.4522 0.2643 0.9305; neighbours 1 P at 1.56 Å, 1 Fe at 2.01 Å, 2 Li at 2.22–2.45 Å
Volume 260.6 Å³ per formula unit, formation energy -5290 kJ/mol

---

### Li3FeCPO7
Space group P2_1 (No. 4), 26 atoms in the conventional cell
Cell: a = 4.745 Å, b = 6.341 Å, c = 8.502 Å, β = 93.07 °
Li ×2 at 0.2463 0.7171 0.1154; neighbours 4 O at 1.88–2.34 Å
Li ×2 at 0.7709 0.5360 0.2946; neighbours 4 O at 1.99–2.16 Å
Li ×2 at 0.2225 0.2673 0.3667; neighbours 5 O at 1.95–2.17 Å
Fe ×2 at 0.7564 0.0181 0.2489; neighbours 6 O at 2.03–2.32 Å
P ×2 at 0.2869 0.7613 0.4140; neighbours 4 O at 1.53 Å
C ×2 at 0.2640 0.2211 0.0412; neighbours 3 O at 1.27–1.31 Å
O ×2 at 0.0028 0.1990 0.0636; neighbours 1 C at 1.27 Å, 1 Li at 1.88 Å, 1 Fe at 2.32 Å
O ×2 at 0.6560 0.7471 0.1025; neighbours 1 C at 1.31 Å, 2 Li at 1.96–2.16 Å, 1 Fe at 2.16 Å
O ×2 at 0.4508 0.2231 0.1547; neighbours 1 C at 1.27 Å, 1 Fe at 2.08 Å, 1 Li at 2.17 Å
O ×2 at 0.1620 0.9503 0.3212; neighbours 1 P at 1.54 Å, 1 Fe at 2.03 Å, 2 Li at 2.06–2.34 Å
O ×2 at 0.1876 0.5675 0.3188; neighbours 1 P at 1.53 Å, 3 Li at 1.95–2.00 Å
O ×2 at 0.8008 0.2647 0.4152; neighbours 1 P at 1.53 Å, 2 Li at 2.00–2.06 Å, 1 Fe at 2.11 Å
O ×2 at 0.6115 0.7775 0.4148; neighbours 1 P at 1.54 Å, 2 Li at 1.98–2.01 Å, 1 Fe at 2.21 Å
Volume 127.7 Å³ per formula unit, formation energy -2772 kJ/mol

## Crystal structures (±0.03 eV/atom)

### Li3FeCPO7
Space group P1 (No. 1), 52 atoms in the conventional cell
Cell: a = 4.927 Å, b = 8.412 Å, c = 12.757 Å, α = 93.62 °, β = 92.30 °, γ = 95.31 °
Li ×1 at 0.2150 0.1045 0.1241; neighbours 4 O at 1.89–2.18 Å
Li ×1 at 0.2267 0.0941 0.6482; neighbours 3 O at 1.88–1.96 Å
Li ×1 at 0.7249 0.2586 0.5165; neighbours 4 O at 1.99–2.05 Å
Li ×1 at 0.6602 0.2557 0.2549; neighbours 4 O at 1.92–2.11 Å
Li ×1 at 0.7693 0.2918 0.7270; neighbours 4 O at 1.96–2.09 Å
Li ×1 at 0.2151 0.3605 0.8691; neighbours 5 O at 1.97–2.27 Å
Li ×1 at 0.2707 0.7414 0.9854; neighbours 4 O at 1.98–2.07 Å
Li ×1 at 0.3588 0.7383 0.2527; neighbours 5 O at 1.93–2.43 Å
Li ×1 at 0.2775 0.7314 0.4880; neighbours 5 O at 1.96–2.47 Å
Li ×1 at 0.2274 0.7055 0.7761; neighbours 4 O at 1.96–2.10 Å
Li ×1 at 0.8038 0.8974 0.3758; neighbours 4 O at 1.89–2.21 Å
Li ×1 at 0.7431 0.8962 0.8527; neighbours 3 O at 1.84–1.97 Å
Fe ×1 at 0.7453 0.2586 0.9887; neighbours 6 O at 1.98–2.53 Å
Fe ×1 at 0.2052 0.3351 0.3768; neighbours 6 O at 2.00–2.27 Å
Fe ×1 at 0.8128 0.6660 0.1244; neighbours 6 O at 2.00–2.28 Å
Fe ×1 at 0.7911 0.6618 0.6208; neighbours 6 O at 2.06–2.30 Å
P ×1 at 0.2939 0.4131 0.1277; neighbours 4 O at 1.52–1.55 Å
P ×1 at 0.2675 0.4093 0.6268; neighbours 4 O at 1.53–1.55 Å
P ×1 at 0.7248 0.5881 0.3720; neighbours 4 O at 1.52–1.55 Å
P ×1 at 0.7207 0.5855 0.8763; neighbours 4 O at 1.53–1.55 Å
C ×1 at 0.3282 0.0391 0.3774; neighbours 3 O at 1.27–1.30 Å
C ×1 at 0.2642 0.0424 0.8837; neighbours 3 O at 1.27–1.29 Å
C ×1 at 0.6893 0.9599 0.6239; neighbours 3 O at 1.28 Å
C ×1 at 0.6904 0.9610 0.1183; neighbours 3 O at 1.27–1.30 Å
O ×1 at 0.0115 0.0608 0.8875; neighbours 1 C at 1.27 Å, 1 Li at 1.84 Å, 1 Fe at 2.53 Å
O ×1 at 0.0792 0.0679 0.3675; neighbours 1 C at 1.27 Å, 1 Li at 1.89 Å, 1 Fe at 2.27 Å
O ×1 at 0.6211 0.1058 0.1156; neighbours 1 C at 1.30 Å, 2 Li at 2.01–2.11 Å, 1 Fe at 2.20 Å
O ×1 at 0.6195 0.1037 0.6289; neighbours 1 C at 1.29 Å, 3 Li at 1.96–2.05 Å
O ×1 at 0.5134 0.1597 0.3885; neighbours 1 C at 1.30 Å, 2 Li at 1.99–2.06 Å, 1 Fe at 2.22 Å
O ×1 at 0.4404 0.1662 0.8893; neighbours 1 C at 1.29 Å, 1 Fe at 1.99 Å, 1 Li at 2.08 Å
O ×1 at 0.1261 0.3171 0.5280; neighbours 1 P at 1.54 Å, 1 Li at 1.99 Å, 1 Fe at 2.00 Å
O ×1 at 0.1301 0.3123 0.0386; neighbours 1 P at 1.53 Å, 1 Fe at 1.98 Å, 2 Li at 2.18–2.27 Å
O ×1 at 0.2823 0.3055 0.2218; neighbours 1 P at 1.55 Å, 2 Li at 1.98–2.03 Å, 1 Fe at 2.03 Å
O ×1 at 0.1860 0.3051 0.7167; neighbours 1 P at 1.53 Å, 3 Li at 1.96–2.06 Å
O ×1 at 0.8346 0.4282 0.3466; neighbours 1 P at 1.52 Å, 1 Li at 1.92 Å, 1 Fe at 2.08 Å
O ×1 at 0.8147 0.4171 0.8629; neighbours 1 P at 1.53 Å, 2 Li at 1.96–2.07 Å, 1 Fe at 2.17 Å
O ×1 at 0.5820 0.4254 0.6172; neighbours 1 P at 1.55 Å, 2 Li at 2.04–2.09 Å, 1 Fe at 2.15 Å
O ×1 at 0.5944 0.4360 0.0968; neighbours 1 P at 1.55 Å, 2 Fe at 2.13–2.17 Å
O ×1 at 0.4208 0.5646 0.3949; neighbours 1 P at 1.53 Å, 2 Li at 1.98–2.43 Å, 1 Fe at 2.11 Å
O ×1 at 0.4114 0.5780 0.8862; neighbours 1 P at 1.53 Å, 3 Li at 1.98–2.05 Å
O ×1 at 0.1880 0.5739 0.1531; neighbours 1 P at 1.52 Å, 1 Li at 1.93 Å, 1 Fe at 2.10 Å
O ×1 at 0.1754 0.5771 0.6422; neighbours 1 P at 1.53 Å, 2 Li at 1.96–2.47 Å, 1 Fe at 2.10 Å
O ×1 at 0.8803 0.6876 0.4650; neighbours 1 P at 1.54 Å, 2 Li at 1.96–2.21 Å, 1 Fe at 2.07 Å
O ×1 at 0.7532 0.6980 0.2792; neighbours 1 P at 1.55 Å, 2 Li at 2.01 Å, 1 Fe at 2.01 Å
O ×1 at 0.8010 0.6866 0.7830; neighbours 1 P at 1.55 Å, 2 Li at 1.97–2.10 Å, 1 Fe at 2.06 Å
O ×1 at 0.8720 0.6822 0.9711; neighbours 1 P at 1.54 Å, 1 Li at 1.98 Å, 1 Fe at 2.00 Å
O ×1 at 0.5034 0.8429 0.1110; neighbours 1 C at 1.29 Å, 2 Li at 2.03–2.18 Å, 1 Fe at 2.24 Å
O ×1 at 0.5074 0.8405 0.6064; neighbours 1 C at 1.29 Å, 1 Li at 1.98 Å, 1 Fe at 2.16 Å
O ×1 at 0.3993 0.8965 0.3748; neighbours 1 C at 1.28 Å, 3 Li at 1.98–2.13 Å
O ×1 at 0.3504 0.9019 0.8717; neighbours 1 C at 1.29 Å, 3 Li at 1.96–2.07 Å
O ×1 at 0.9385 0.9336 0.1301; neighbours 1 C at 1.27 Å, 1 Li at 1.89 Å, 1 Fe at 2.28 Å
O ×1 at 0.9377 0.9304 0.6383; neighbours 1 C at 1.28 Å, 1 Li at 1.88 Å, 1 Fe at 2.30 Å
Volume 131.2 Å³ per formula unit, formation energy -2.223 eV/atom

### Li5Fe2C2P2O14
Space group P1 (No. 1), 25 atoms in the conventional cell
Cell: a = 4.966 Å, b = 6.350 Å, c = 8.293 Å, α = 88.68 °, β = 83.77 °, γ = 89.38 °
Li ×1 at 0.8082 0.2357 0.1036; neighbours 4 O at 1.87–2.15 Å
Li ×1 at 0.2652 0.4627 0.2691; neighbours 5 O at 1.94–2.28 Å
Li ×1 at 0.7421 0.4910 0.7384; neighbours 5 O at 2.05–2.45 Å
Li ×1 at 0.7340 0.9918 0.7325; neighbours 5 O at 2.02–2.43 Å
Li ×1 at 0.2082 0.7533 0.9009; neighbours 4 O at 1.90–2.11 Å
Fe ×1 at 0.7904 0.7590 0.3286; neighbours 6 O at 1.94–2.16 Å
Fe ×1 at 0.2171 0.2470 0.6665; neighbours 6 O at 2.00–2.25 Å
P ×1 at 0.7247 0.2611 0.4112; neighbours 4 O at 1.52–1.55 Å
P ×1 at 0.2550 0.7455 0.5853; neighbours 4 O at 1.51–1.55 Å
C ×1 at 0.6752 0.7406 0.0427; neighbours 3 O at 1.28 Å
C ×1 at 0.3424 0.2571 0.9596; neighbours 3 O at 1.25–1.31 Å
O ×1 at 0.9228 0.7648 0.0721; neighbours 1 C at 1.29 Å, 1 Li at 1.90 Å, 1 Fe at 2.16 Å
O ×1 at 0.4228 0.2868 0.0953; neighbours 1 C at 1.25 Å, 2 Li at 1.94 Å
O ×1 at 0.5008 0.7224 0.1682; neighbours 1 C at 1.28 Å, 1 Fe at 2.08 Å, 1 Li at 2.13 Å
O ×1 at 0.7827 0.0633 0.3089; neighbours 1 P at 1.54 Å, 1 Fe at 1.94 Å, 1 Li at 2.00 Å
O ×1 at 0.8563 0.4404 0.3009; neighbours 1 P at 1.55 Å, 2 Li at 2.02–2.15 Å, 1 Fe at 2.06 Å
O ×1 at 0.1289 0.7423 0.4271; neighbours 1 P at 1.51 Å, 1 Fe at 1.95 Å, 1 Li at 2.28 Å
O ×1 at 0.4207 0.3044 0.4423; neighbours 1 P at 1.53 Å, 1 Li at 1.96 Å, 1 Fe at 2.04 Å
O ×1 at 0.5680 0.7446 0.5472; neighbours 1 P at 1.55 Å, 1 Fe at 2.02 Å, 2 Li at 2.43–2.45 Å
O ×1 at 0.8432 0.2437 0.5725; neighbours 1 P at 1.52 Å, 1 Fe at 2.09 Å, 2 Li at 2.09–2.13 Å
O ×1 at 0.1625 0.5613 0.7010; neighbours 1 P at 1.54 Å, 1 Fe at 2.03 Å, 2 Li at 2.11 Å
O ×1 at 0.1650 0.9348 0.6910; neighbours 1 P at 1.54 Å, 1 Fe at 2.00 Å, 2 Li at 2.09–2.16 Å
O ×1 at 0.5189 0.2380 0.8310; neighbours 1 C at 1.31 Å, 2 Li at 2.02–2.05 Å, 1 Fe at 2.13 Å
O ×1 at 0.6079 0.7392 0.8980; neighbours 1 C at 1.28 Å, 3 Li at 1.98–2.14 Å
O ×1 at 0.0919 0.2471 0.9350; neighbours 1 C at 1.28 Å, 1 Li at 1.87 Å, 1 Fe at 2.25 Å
Volume 259.9 Å³ per formula unit, formation energy -2.191 eV/atom